# Lowest-energy products of mixtures of solids, 0 K (calculated, from a machine-learned potential)

PuF4 + InF3: no products of lower energy found
PdTe + Dy2Te3: no products of lower energy found
2 AlN + 3 Sm -> SmAl2 + 2 SmN   -1.83 ± 0.6 eV
Sm2S3 + Pm2S3: no products of lower energy found
OsS2 + BeS: no products of lower energy found
MnBr2 + KBr -> KMnBr3   -0.10 ± 0.04 eV
ErN + Zr3N4: no products of lower energy found
Na2S + Li2S -> 2 NaLiS   -0.06 ± 0.14 eV
CuCl2 + Mn -> Cu + MnCl2   -2.86 ± 0.08 eV
Gd2Se3 + La2Se3: no products of lower energy found

# Polymorphs of Pu3I (±0.6 kcal/mol)

a) I4/mmm, 111.0 Å³ per formula unit, energy above the lowest 0.0 kcal/mol; a = 4.537 Å, c = 10.784 Å
   Pu (0.000, 0.500, 0.250): 4 I at 3.52 Å
   Pu (0.500, 0.500, 0.000): 4 I at 3.21 Å
   I (0.500, 0.500, 0.500): 12 Pu at 3.21–3.52 Å
b) P6_3/mmc, 109.7 Å³ per formula unit, energy above the lowest 0.2 kcal/mol; a = 6.650 Å, c = 5.729 Å
   Pu (0.331, 0.166, 0.750): 4 I at 3.33–3.46 Å
   I (0.667, 0.333, 0.250): 12 Pu at 3.33–3.46 Å

# Polymorphs of Li3Pu

1) Fm-3m, 96.2 Å³ per formula unit, relative energy 1.8 kcal/mol
   Li: 4 Pu at 3.15 Å, 4 Li at 3.15 Å
   Li: 8 Li at 3.15 Å, 6 Pu at 3.64 Å
   Pu: 14 Li at 3.15–3.64 Å
2) I4/mmm, 93.8 Å³ per formula unit, relative energy 0.0 kcal/mol
   Li: 4 Li at 3.12 Å, 4 Pu at 3.26 Å
   Li: 4 Pu at 3.12 Å
   Pu: 12 Li at 3.12–3.26 Å, 4 Pu at 4.42 Å